Relaxed crystal structure (computed, machine-learned potential, ±3 kJ/mol per atom)

Ca5Al6O14
Space group Cmc2_1 (No. 36), 100 atoms in the conventional cell
Cell: a = 11.230 Å, b = 10.957 Å, c = 10.266 Å
Ca ×4 at 0.5000 0.4759 0.7412; neighbours 8 O at 2.35–3.05 Å
Ca ×8 at 0.3580 0.8182 0.1995; neighbours 6 O at 2.27–2.58 Å
Ca ×8 at 0.1585 0.6060 0.2494; neighbours 6 O at 2.29–2.57 Å
Al ×8 at 0.7441 0.4016 0.4758; neighbours 4 O at 1.74–1.77 Å
Al ×4 at 0.5000 0.0010 0.9630; neighbours 4 O at 1.74–1.78 Å
Al ×4 at 0.5000 0.7011 0.9395; neighbours 4 O at 1.73–1.76 Å
Al ×8 at 0.3566 0.6464 0.5090; neighbours 4 O at 1.73–1.80 Å
O ×4 at 0.5000 0.6986 0.1082; neighbours 1 Al at 1.73 Å, 3 Ca at 2.27–2.35 Å
O ×8 at 0.6264 0.3683 0.3710; neighbours 2 Al at 1.74 Å, 1 Ca at 2.59 Å
O ×4 at 0.5000 0.9926 0.1321; neighbours 1 Al at 1.74 Å, 4 Ca at 2.48–2.58 Å
O ×8 at 0.3407 0.6489 0.3403; neighbours 1 Al at 1.74 Å, 3 Ca at 2.30–2.47 Å
O ×4 at 0.5000 0.8544 0.8883; neighbours 2 Al at 1.76–1.78 Å, 2 Ca at 2.32 Å
O ×8 at 0.8728 0.4360 0.3853; neighbours 2 Al at 1.76–1.78 Å, 2 Ca at 2.31–2.35 Å
O ×8 at 0.2739 0.5251 0.5850; neighbours 2 Al at 1.77–1.80 Å, 3 Ca at 2.55–3.05 Å
O ×8 at 0.7152 0.7769 0.5759; neighbours 2 Al at 1.77 Å, 2 Ca at 2.29 Å
O ×4 at 0.5000 0.6277 0.5683; neighbours 2 Al at 1.73 Å, 1 Ca at 2.43 Å
Volume 315.8 Å³ per formula unit, formation energy -8315 kJ/mol